Relaxed crystal structures (computed, ±5 kJ/mol per atom)

SmHoO3
Space group Pnma (No. 62), 20 atoms in the conventional cell
Cell: a = 5.971 Å, b = 8.376 Å, c = 5.715 Å
Sm ×4 at 0.0543 0.2500 0.4814; neighbours 8 O at 2.28–3.09 Å
Ho ×4 at 0.0000 0.0000 0.0000; neighbours 6 O at 2.21–2.29 Å
O ×4 at 0.0738 0.7500 0.1428; neighbours 2 Sm at 2.28–2.40 Å, 2 Ho at 2.29 Å
O ×8 at 0.1912 0.5762 0.6879; neighbours 2 Ho at 2.21–2.23 Å, 3 Sm at 2.28–3.09 Å
Volume 71.4 Å³ per formula unit, formation energy -1825 kJ/mol

SrGdZrTiO6
Space group F-43m (No. 216), 40 atoms in the conventional cell
Cell: a = 7.987 Å
Sr ×4 at 0.5000 0.0000 0.5000; neighbours 12 O at 2.82 Å
Gd ×4 at 0.0000 0.0000 0.5000; neighbours 12 O at 2.82 Å
Zr ×4 at 0.2500 0.2500 0.2500; neighbours 6 O at 2.04 Å
Ti ×4 at 0.7500 0.2500 0.2500; neighbours 6 O at 1.95 Å
O ×24 at 0.5058 0.2500 0.2500; neighbours 1 Ti at 1.95 Å, 1 Zr at 2.04 Å, 2 Gd at 2.82 Å, 2 Sr at 2.82 Å
Volume 127.4 Å³ per formula unit, formation energy -3270 kJ/mol
Same arrangement of atoms: BaCeEuCrO6, NaBaPrBiO6, KSrCeWO6, BaSrYCrO6

Li8Mn13Fe3O32
Space group P-1 (No. 2), 56 atoms in the conventional cell
Cell: a = 8.226 Å, b = 8.240 Å, c = 9.969 Å, α = 113.92 °, β = 114.13 °, γ = 90.45 °
Li ×2 at 0.1893 0.4347 0.1237; neighbours 4 O at 1.93–2.00 Å
Li ×2 at 0.6904 0.9372 0.1206; neighbours 4 O at 1.92–2.00 Å
Li ×2 at 0.5598 0.8170 0.3814; neighbours 4 O at 1.93–2.02 Å
Li ×2 at 0.0554 0.3112 0.3762; neighbours 4 O at 1.92–1.97 Å
Mn ×1 at 0.0000 0.0000 0.0000; neighbours 6 O at 1.89–1.91 Å
Mn ×1 at 0.5000 0.5000 0.0000; neighbours 6 O at 1.91 Å
Mn ×2 at 0.1186 0.8791 0.2483; neighbours 6 O at 1.86–1.96 Å
Mn ×2 at 0.6292 0.3829 0.2552; neighbours 6 O at 1.87–1.96 Å
Mn ×2 at 0.3767 0.1288 0.2542; neighbours 6 O at 1.91–2.15 Å
Mn ×2 at 0.8728 0.6268 0.2463; neighbours 6 O at 1.89–1.94 Å
Mn ×1 at 0.5000 0.5000 0.5000; neighbours 6 O at 1.90 Å
Mn ×2 at 0.7573 0.2554 0.5037; neighbours 6 O at 1.91–2.13 Å
Fe ×2 at 0.2513 0.7531 0.0022; neighbours 6 O at 2.00–2.03 Å
Fe ×1 at 0.0000 0.0000 0.5000; neighbours 6 O at 1.98–2.03 Å
O ×2 at 0.2418 0.0043 0.0201; neighbours 2 Mn at 1.91 Å, 1 Li at 1.92 Å, 1 Fe at 2.01 Å
O ×2 at 0.5150 0.2769 0.0184; neighbours 2 Mn at 1.92 Å, 1 Li at 1.99 Å, 1 Fe at 2.02 Å
O ×2 at 0.7375 0.4990 0.0117; neighbours 2 Mn at 1.91 Å, 1 Li at 1.93 Å, 1 Fe at 2.03 Å
O ×2 at 0.0121 0.7734 0.0108; neighbours 2 Mn at 1.91–1.94 Å, 1 Li at 1.94 Å, 1 Fe at 2.01 Å
O ×2 at 0.6312 0.6097 0.2349; neighbours 3 Mn at 1.92–1.96 Å, 1 Li at 2.02 Å
O ×2 at 0.1050 0.0982 0.2316; neighbours 3 Mn at 1.88–2.15 Å, 1 Li at 1.94 Å
O ×2 at 0.8558 0.3958 0.2458; neighbours 2 Mn at 1.91 Å, 1 Li at 1.97 Å, 1 Fe at 2.03 Å
O ×2 at 0.3509 0.8895 0.2467; neighbours 2 Mn at 1.92–1.95 Å, 1 Li at 1.97 Å, 1 Fe at 2.00 Å
O ×2 at 0.1085 0.6445 0.2534; neighbours 3 Mn at 1.91–1.99 Å, 1 Li at 2.00 Å
O ×2 at 0.8883 0.8589 0.2516; neighbours 2 Mn at 1.89–1.92 Å, 1 Li at 1.93 Å, 1 Fe at 2.03 Å
O ×2 at 0.6423 0.1622 0.2667; neighbours 3 Mn at 1.87–2.15 Å, 1 Li at 2.00 Å
O ×2 at 0.3998 0.3736 0.2660; neighbours 3 Mn at 1.91–1.98 Å, 1 Li at 1.96 Å
O ×2 at 0.0028 0.7453 0.4779; neighbours 2 Mn at 1.89–1.91 Å, 1 Li at 1.92 Å, 1 Fe at 2.02 Å
O ×2 at 0.7237 0.5031 0.4867; neighbours 3 Mn at 1.89–2.13 Å, 1 Li at 1.93 Å
O ×2 at 0.2279 0.9882 0.4773; neighbours 2 Mn at 1.86–2.09 Å, 1 Li at 1.93 Å, 1 Fe at 1.98 Å
O ×2 at 0.5158 0.2645 0.4908; neighbours 3 Mn at 1.91–1.94 Å, 1 Li at 1.95 Å
Volume 551.4 Å³ per formula unit, formation energy -11023 kJ/mol

Y3TaP2S4O24
Space group P1 (No. 1), 102 atoms in the conventional cell
Cell: a = 8.967 Å, b = 8.969 Å, c = 23.139 Å, α = 89.98 °, β = 89.91 °, γ = 60.05 °
Y: neighbours 6 O at 2.14–2.31 Å
Ta: neighbours 6 O at 1.85–2.06 Å
P: neighbours 4 O at 1.48–1.63 Å
S: neighbours 4 O at 1.44–1.52 Å
O: neighbours 0 to 1 S at 1.44–1.52 Å, 0 to 1 Y at 2.14–2.31 Å, 0 to 1 P at 1.48–1.63 Å, 0 to 1 Ta at 1.85–2.06 Å
Volume 537.5 Å³ per formula unit, formation energy -8359 kJ/mol

CdN
Space group P-6m2 (No. 187), 2 atoms in the conventional cell
Cell: a = 3.279 Å, c = 2.902 Å
Cd ×1 at 0.3333 0.6667 0.0000; neighbours 6 N at 2.38 Å
N ×1 at 0.6667 0.3333 0.5000; neighbours 6 Cd at 2.38 Å
Volume 27.0 Å³ per formula unit, formation energy 224 kJ/mol

Ba2Mn3O7
Space group C2 (No. 5), 24 atoms in the conventional cell
Cell: a = 25.855 Å, b = 3.764 Å, c = 3.349 Å, β = 90.54 °
Ba ×4 at 0.6096 0.9608 0.0069; neighbours 10 O at 2.76–3.10 Å
Mn ×4 at 0.7177 0.4593 0.2227; neighbours 6 O at 1.82–2.63 Å
Mn ×2 at 0.5000 0.6287 0.5000; neighbours 4 O at 1.72–1.85 Å
O ×2 at 0.5000 0.8387 0.0000; neighbours 2 Mn at 1.85 Å, 2 Ba at 2.87 Å
O ×4 at 0.7274 0.9593 0.1906; neighbours 4 Mn at 1.90–2.41 Å, 1 Ba at 3.10 Å
O ×4 at 0.6627 0.4587 0.5567; neighbours 2 Mn at 1.82–2.63 Å, 4 Ba at 2.78–2.97 Å
O ×4 at 0.5604 0.4363 0.5052; neighbours 1 Mn at 1.72 Å, 4 Ba at 2.76–2.89 Å
Volume 163.0 Å³ per formula unit, formation energy -2625 kJ/mol